Crystal structures (computed, ±0.03 eV/atom)

Bi4Ta2O11
Space group P-1 (No. 2), 34 atoms in the conventional cell
Cell: a = 6.588 Å, b = 7.633 Å, c = 9.854 Å, α = 79.04 °, β = 89.86 °, γ = 89.86 °
Ta ×2; neighbours 6 O at 1.90–2.09 Å
Ta ×2; neighbours 6 O at 1.90–2.10 Å
Bi ×2; neighbours 7 O at 2.24–2.73 Å
Bi ×2; neighbours 7 O at 2.24–2.63 Å
Bi ×2; neighbours 6 O at 2.07–2.77 Å
Bi ×2; neighbours 6 O at 2.08–2.67 Å
O ×2; neighbours 1 Ta at 2.09 Å, 3 Bi at 2.16–2.61 Å
O ×2; neighbours 1 Ta at 1.91 Å, 2 Bi at 2.22–2.64 Å
O ×2; neighbours 1 Ta at 1.90 Å, 2 Bi at 2.21–2.69 Å
O ×2; neighbours 1 Ta at 1.99 Å, 3 Bi at 2.24–2.61 Å
O ×2; neighbours 1 Ta at 2.10 Å, 3 Bi at 2.18–2.61 Å
O ×2; neighbours 1 Ta at 2.09 Å, 3 Bi at 2.25–2.63 Å
O ×2; neighbours 2 Ta at 1.96–1.98 Å, 1 Bi at 2.67 Å
O ×2; neighbours 2 Ta at 1.90–1.97 Å
O ×2; neighbours 4 Bi at 2.08–2.73 Å
O ×2; neighbours 2 Ta at 1.97–1.99 Å, 1 Bi at 2.77 Å
O ×2; neighbours 4 Bi at 2.07–2.67 Å
Volume 243.3 Å³ per formula unit, formation energy -2.022 eV/atom

---

YBi2TaO7
Space group Cc (No. 9), 44 atoms in the conventional cell
Cell: a = 10.923 Å, b = 10.863 Å, c = 7.771 Å, β = 134.35 °
Y ×4; neighbours 6 O at 2.19–2.38 Å
Ta ×4; neighbours 6 O at 1.86–2.24 Å
Bi ×4; neighbours 6 O at 2.11–2.89 Å
Bi ×4; neighbours 4 O at 2.11–2.62 Å
O ×4; neighbours 3 Bi at 2.11–2.39 Å
O ×4; neighbours 2 Ta at 1.93–2.06 Å, 1 Bi at 2.75 Å
O ×4; neighbours 1 Bi at 2.13 Å, 2 Y at 2.22–2.29 Å
O ×4; neighbours 2 Bi at 2.24–2.30 Å, 1 Ta at 2.24 Å, 1 Y at 2.38 Å
O ×4; neighbours 1 Ta at 1.86 Å, 1 Y at 2.19 Å, 1 Bi at 2.89 Å
O ×4; neighbours 1 Ta at 2.04 Å, 1 Bi at 2.11 Å, 1 Y at 2.27 Å
O ×4; neighbours 1 Ta at 1.89 Å, 1 Y at 2.20 Å, 1 Bi at 2.62 Å
Volume 164.8 Å³ per formula unit, formation energy -2.461 eV/atom

---

ZnBiTaO5
Space group P2_1/c (No. 14), 32 atoms in the conventional cell
Cell: a = 5.065 Å, b = 10.978 Å, c = 8.183 Å, β = 108.85 °
Ta ×4; neighbours 6 O at 1.83–2.20 Å
Zn ×4; neighbours 5 O at 2.01–2.09 Å
Bi ×4; neighbours 6 O at 2.09–2.81 Å
O ×4; neighbours 2 Ta at 1.96–2.20 Å, 1 Bi at 2.17 Å
O ×4; neighbours 1 Zn at 2.03 Å, 2 Ta at 2.03–2.18 Å, 1 Bi at 2.44 Å
O ×4; neighbours 1 Ta at 1.87 Å, 1 Zn at 2.09 Å, 1 Bi at 2.43 Å
O ×4; neighbours 2 Zn at 2.03–2.08 Å, 2 Bi at 2.09–2.44 Å
O ×4; neighbours 1 Ta at 1.83 Å, 1 Zn at 2.01 Å, 1 Bi at 2.81 Å
Volume 107.6 Å³ per formula unit, formation energy -2.162 eV/atom

* * *

Crystal structures (±3 kJ/mol per atom)

Tb2BiO2
Space group I4/mmm (No. 139), 10 atoms in the conventional cell
Cell: a = 3.873 Å, c = 13.123 Å
Tb ×4 at 0.5000 0.5000 0.1642
Bi ×2 at 0.0000 0.0000 0.0000
O ×4 at 0.0000 0.5000 0.2500
Volume 98.4 Å³ per formula unit, formation energy -1422 kJ/mol

TbBi3O6
Space group Ia-3 (No. 206), 80 atoms in the conventional cell
Cell: a = 10.950 Å
Tb ×8 at 0.2500 0.7500 0.2500
Bi ×24 at 0.2500 0.9772 0.0000
O ×48 at 0.6605 0.6258 0.3957
Volume 164.1 Å³ per formula unit, formation energy -1691 kJ/mol
Same arrangement of atoms: Cu3TeO6

TbBi5O9
Space group P1 (No. 1), 15 atoms in the conventional cell
Cell: a = 4.220 Å, b = 6.643 Å, c = 9.335 Å, α = 94.45 °, β = 102.28 °, γ = 93.13 °
Tb ×1 at 0.0002 0.9674 0.9894
Bi ×1 at 0.1347 0.4318 0.3256
Bi ×1 at 0.4462 0.4739 0.9728
Bi ×1 at 0.3744 0.1096 0.6619
Bi ×1 at 0.8331 0.5889 0.6724
Bi ×1 at 0.6551 0.8579 0.3074
O ×1 at 0.7705 0.2679 0.6071
O ×1 at 0.1296 0.7498 0.2720
O ×1 at 0.3783 0.4936 0.7326
O ×1 at 0.3471 0.1663 0.8850
O ×1 at 0.0567 0.2785 0.1228
O ×1 at 0.5448 0.8853 0.0861
O ×1 at 0.6288 0.5374 0.3040
O ×1 at 0.7254 0.9178 0.7608
O ×1 at 0.9786 0.6081 0.9078
Volume 254.3 Å³ per formula unit, formation energy -2281 kJ/mol

Bi3TcO8
Space group P2_13 (No. 198), 96 atoms in the conventional cell
Cell: a = 11.544 Å
Tc ×4 at 0.1178 0.8822 0.3822
Tc ×4 at 0.1190 0.1190 0.1190
Bi ×12 at 0.3566 0.6524 0.8886
Bi ×12 at 0.1510 0.6263 0.1207
O ×4 at 0.4671 0.9671 0.5329
O ×4 at 0.7835 0.7835 0.7835
O ×12 at 0.2081 0.4905 0.2293
O ×12 at 0.1157 0.7421 0.4306
O ×12 at 0.2524 0.0566 0.1417
O ×12 at 0.2376 0.4561 0.5012
O ×4 at 0.7916 0.2084 0.7084
O ×4 at 0.4696 0.0304 0.9696
Volume 192.3 Å³ per formula unit, formation energy -1510 kJ/mol

BiTeO4
Space group C2 (No. 5), 48 atoms in the conventional cell
Cell: a = 12.707 Å, b = 5.561 Å, c = 10.197 Å, β = 114.31 °
Bi ×2 at 0.0000 0.0146 0.0000
Bi ×2 at 0.0000 0.9515 0.5000
Bi ×4 at 0.7249 0.9600 0.5976
Te ×4 at 0.0004 0.5029 0.7499
Te ×4 at 0.7675 0.5798 0.8640
O ×4 at 0.0703 0.7169 0.9080
O ×4 at 0.9228 0.2835 0.5929
O ×4 at 0.6020 0.1208 0.6670
O ×4 at 0.8901 0.4034 0.8307
O ×4 at 0.3138 0.5983 0.3430
O ×4 at 0.1838 0.8935 0.1547
O ×4 at 0.9000 0.2522 0.1421
O ×4 at 0.1012 0.7455 0.3713
Volume 82.1 Å³ per formula unit, formation energy -702 kJ/mol

Bi2Te4O11
Space group P2_1/c (No. 14), 68 atoms in the conventional cell
Cell: a = 6.947 Å, b = 7.932 Å, c = 19.314 Å, β = 105.29 °
Bi ×4 at 0.1507 0.8885 0.0861
Bi ×4 at 0.6392 0.8809 0.5782
Te ×4 at 0.3202 0.8594 0.9269
Te ×4 at 0.9866 0.9169 0.2445
Te ×4 at 0.8439 0.8822 0.4251
Te ×4 at 0.5325 0.8347 0.7547
O ×4 at 0.9799 0.7749 0.1668
O ×4 at 0.1103 0.8942 0.8108
O ×4 at 0.1357 0.9852 0.9627
O ×4 at 0.7466 0.8294 0.8906
O ×4 at 0.2952 0.9785 0.2366
O ×4 at 0.6012 0.9300 0.4581
O ×4 at 0.7014 0.8505 0.2476
O ×4 at 0.9637 0.6709 0.0220
O ×4 at 0.4476 0.6723 0.5295
O ×4 at 0.1813 0.6560 0.9167
O ×4 at 0.4266 0.6495 0.1553
Volume 256.6 Å³ per formula unit, formation energy -1943 kJ/mol

Bi2TeO5
Space group Aem2 (No. 39), 64 atoms in the conventional cell
Cell: a = 11.557 Å, b = 16.397 Å, c = 5.487 Å
Bi ×4 at 0.3757 0.2500 0.9888
Bi ×4 at 0.1239 0.2500 0.5072
Bi ×8 at 0.6082 0.0854 0.0250
Te ×8 at 0.8680 0.0804 0.5267
O ×8 at 0.7959 0.1590 0.7202
O ×8 at 0.5229 0.1593 0.3095
O ×4 at 0.2896 0.2500 0.6415
O ×8 at 0.9341 0.1459 0.2837
O ×8 at 0.7370 0.4553 0.3619
O ×4 at 0.5000 0.0000 0.7158
Volume 130.0 Å³ per formula unit, formation energy -945 kJ/mol

Bi2TeO2
Space group Fmm2 (No. 42), 20 atoms in the conventional cell
Cell: a = 5.586 Å, b = 12.645 Å, c = 5.586 Å
Bi ×8 at 0.5000 0.6528 0.4990
Te ×4 at 0.5000 0.5000 0.0017
O ×8 at 0.7500 0.7500 0.2503
Volume 98.6 Å³ per formula unit, formation energy -410 kJ/mol